Isostructural J2CuInBr6, J = Na, K and Rb, Fm-3m (No. 225) (computed, machine-learned potential, ±0.03 eV per atom)

| compound | a (Å) | volume per formula unit (Å³) | J–Br distance (Å) | formation energy from the elements (eV per formula unit) |
| --- | --- | --- | --- | --- |
| Na2CuInBr6 | 10.499 | 289.3 | 3.71 | -10.57 |
| K2CuInBr6 | 10.548 | 293.4 | 3.73 | -12.51 |
| Rb2CuInBr6 | 10.589 | 296.8 | 3.74 | -13.00 |